## Crystal structures (computed, from a machine-learned potential, ±0.05 eV per atom)

### CdPd3O4
Space group Pm-3n (No. 223), 16 atoms in the conventional cell
Cell: a = 5.708 Å
Cd ×2 at 0.0000 0.0000 0.0000; neighbours 8 O at 2.47 Å
Pd ×6 at 0.2500 0.5000 0.0000; neighbours 4 O at 2.02 Å
O ×8 at 0.2500 0.7500 0.7500; neighbours 3 Pd at 2.02 Å, 2 Cd at 2.47 Å
Volume 93.0 Å³ per formula unit, formation energy -6.08 eV per formula unit

### Sc4Ni12Si7
Space group Immm (No. 71), 138 atoms in the conventional cell
Cell: a = 7.953 Å, b = 12.188 Å, c = 17.911 Å
Sc ×4 at 0.5000 0.5000 0.3077; neighbours 10 Ni at 2.67–2.94 Å, 4 Si at 2.87 Å, 3 Sc at 3.22–3.87 Å
Sc ×8 at 0.0000 0.6846 0.7851; neighbours 11 Ni at 2.65–3.45 Å, 7 Si at 2.78–3.25 Å, 1 Sc at 3.87 Å
Sc ×4 at 0.5000 0.5000 0.8719; neighbours 6 Si at 2.65–2.95 Å, 10 Ni at 2.72–2.94 Å, 1 Sc at 3.22 Å
Sc ×8 at 0.2952 0.1819 0.0000; neighbours 9 Ni at 2.64–2.92 Å, 6 Si at 2.75–2.94 Å, 1 Sc at 3.26 Å
Si ×8 at 0.1765 0.5000 0.8310; neighbours 6 Ni at 2.18–2.42 Å, 3 Sc at 2.67–2.78 Å
Si ×4 at 0.2667 0.5000 0.0000; neighbours 8 Ni at 2.36–2.45 Å, 2 Sc at 2.95 Å
Si ×16 at 0.7588 0.8331 0.8436; neighbours 7 Ni at 2.33–2.60 Å, 1 Si at 2.60 Å, 4 Sc at 2.84–3.10 Å
Si ×4 at 0.0000 0.6729 0.0000; neighbours 8 Ni at 2.33–2.44 Å, 2 Sc at 2.94 Å
Si ×8 at 0.5000 0.2829 0.8834; neighbours 6 Ni at 2.24–2.43 Å, 2 Si at 2.60 Å, 4 Sc at 2.65–3.25 Å
Si ×2 at 0.0000 0.5000 0.5000; neighbours 8 Ni at 2.34–2.62 Å, 4 Sc at 2.75 Å
Ni ×16 at 0.2230 0.3527 0.9149; neighbours 5 Si at 2.36–2.60 Å, 5 Ni at 2.53–3.05 Å, 3 Sc at 2.64–2.96 Å
Ni ×8 at 0.0000 0.5993 0.3881; neighbours 4 Si at 2.24–2.36 Å, 5 Ni at 2.42–2.64 Å, 3 Sc at 2.77–3.27 Å
Ni ×8 at 0.1659 0.5000 0.7094; neighbours 3 Si at 2.18–2.36 Å, 6 Ni at 2.50–2.65 Å, 3 Sc at 2.67–2.94 Å
Ni ×4 at 0.5000 0.6191 0.0000; neighbours 4 Si at 2.36–2.41 Å, 5 Ni at 2.70–2.90 Å, 4 Sc at 2.72–2.92 Å
Ni ×8 at 0.0000 0.1763 0.9197; neighbours 3 Si at 2.33–2.36 Å, 4 Sc at 2.75–2.95 Å, 5 Ni at 2.76–2.88 Å
Ni ×8 at 0.7170 0.5000 0.5752; neighbours 3 Si at 2.51–2.62 Å, 6 Ni at 2.58–2.76 Å, 3 Sc at 2.67–2.72 Å
Ni ×4 at 0.0000 0.5000 0.0686; neighbours 6 Si at 2.28–2.45 Å, 5 Ni at 2.46–2.54 Å, 2 Sc at 3.45 Å
Ni ×16 at 0.3307 0.3447 0.7822; neighbours 4 Si at 2.33–2.53 Å, 4 Ni at 2.53–2.88 Å, 4 Sc at 2.65–2.83 Å
Volume 289.3 Å³ per formula unit, formation energy -16.52 eV per formula unit

### Mg6MnCo
Space group Amm2 (No. 38), 16 atoms in the conventional cell
Cell: a = 4.798 Å, b = 6.053 Å, c = 10.609 Å
Mg ×4 at 0.0000 0.2629 0.0870; neighbours 2 Mn at 2.86–3.25 Å, 8 Mg at 2.87–3.18 Å, 2 Co at 2.97 Å
Mg ×2 at 0.0000 0.0000 0.3333; neighbours 10 Mg at 2.98–3.06 Å, 2 Mn at 3.03 Å
Mg ×4 at 0.5000 0.7414 0.4119; neighbours 2 Co at 2.84–3.27 Å, 8 Mg at 2.92–3.13 Å, 2 Mn at 2.97 Å
Mg ×2 at 0.5000 0.0000 0.1665; neighbours 10 Mg at 2.98–3.07 Å, 2 Co at 3.03 Å
Mn ×2 at 0.0000 0.5000 0.3197; neighbours 2 Co at 2.80 Å, 10 Mg at 2.86–3.25 Å
Co ×2 at 0.5000 0.5000 0.1827; neighbours 2 Mn at 2.80 Å, 10 Mg at 2.84–3.27 Å
Volume 154.1 Å³ per formula unit, formation energy 1.17 eV per formula unit